# Crystal structures (computed, ±1.2 kcal/mol per atom)

### LuNi2In
Space group Fm-3m (No. 225), 16 atoms in the conventional cell
Cell: a = 6.354 Å
Lu ×4 at 0.0000 0.0000 0.5000; neighbours 8 Ni at 2.75 Å, 6 In at 3.18 Å, 12 Lu at 4.49 Å
In ×4 at 0.5000 0.5000 0.0000; neighbours 8 Ni at 2.75 Å, 6 Lu at 3.18 Å
Ni ×8 at 0.7500 0.7500 0.7500; neighbours 4 Lu at 2.75 Å, 4 In at 2.75 Å
Volume 64.1 Å³ per formula unit, formation energy -45 kcal/mol

---

### Na4TiAs2O9
Space group C2 (No. 5), 64 atoms in the conventional cell
Cell: a = 15.769 Å, b = 7.206 Å, c = 7.673 Å, β = 90.21 °
Na ×2 at 0.0000 0.7444 0.0000; neighbours 6 O at 2.38–2.47 Å
Na ×4 at 0.3728 0.0012 0.2790; neighbours 5 O at 2.17–2.59 Å
Na ×4 at 0.1059 0.0014 0.2361; neighbours 5 O at 2.15–2.45 Å
Na ×4 at 0.2504 0.7475 0.5019; neighbours 6 O at 2.38–2.50 Å
Na ×2 at 0.5000 0.7535 0.0000; neighbours 6 O at 2.38–2.48 Å
Ti ×4 at 0.2507 0.2684 0.9917; neighbours 6 O at 1.74–2.07 Å
As ×4 at 0.3698 0.4983 0.2780; neighbours 4 O at 1.65–1.71 Å
As ×4 at 0.1114 0.4988 0.2387; neighbours 4 O at 1.66–1.72 Å
O ×4 at 0.1419 0.6936 0.1277; neighbours 1 As at 1.71 Å, 1 Ti at 2.00 Å, 2 Na at 2.44–2.47 Å
O ×4 at 0.4932 0.9977 0.7824; neighbours 1 As at 1.66 Å, 3 Na at 2.17–2.44 Å
O ×4 at 0.3571 0.8057 0.8747; neighbours 1 As at 1.72 Å, 1 Ti at 2.01 Å, 2 Na at 2.42–2.48 Å
O ×4 at 0.3596 0.4962 0.4924; neighbours 1 As at 1.65 Å, 3 Na at 2.15–2.50 Å
O ×4 at 0.3169 0.6948 0.2146; neighbours 1 As at 1.71 Å, 1 Ti at 1.98 Å, 2 Na at 2.43–2.47 Å
O ×4 at 0.3165 0.3034 0.2108; neighbours 1 As at 1.71 Å, 1 Ti at 1.99 Å, 2 Na at 2.41–2.48 Å
O ×4 at 0.0359 0.9991 0.8174; neighbours 1 As at 1.66 Å, 3 Na at 2.27–2.38 Å
O ×4 at 0.2594 0.4973 0.9212; neighbours 2 Ti at 1.74–2.07 Å, 2 Na at 2.45–2.59 Å
O ×4 at 0.3438 0.9977 0.5655; neighbours 1 As at 1.66 Å, 3 Na at 2.25–2.39 Å
Volume 218.0 Å³ per formula unit, formation energy -812 kcal/mol

# Crystal structure (±3 kJ/mol per atom)

BaCuS2
Space group Cmcm (No. 63), 16 atoms in the conventional cell
Cell: a = 6.689 Å, b = 10.894 Å, c = 5.273 Å
Ba ×4 at 0.5000 0.8525 0.7500; neighbours 8 S at 3.15–3.24 Å
Cu ×4 at 0.0000 0.0000 0.0000; neighbours 4 S at 2.33 Å
S ×8 at 0.7646 0.1015 0.7500; neighbours 2 Cu at 2.33 Å, 4 Ba at 3.15–3.24 Å
Volume 96.1 Å³ per formula unit, formation energy -499 kJ/mol